# Crystal structures (calculated, from a machine-learned potential, ±0.07 eV/atom)

Li10SnP2S12
Space group P4_2mc (No. 105), 50 atoms in the conventional cell
Cell: a = 8.716 Å, c = 12.663 Å
Li ×8 at 0.7250 0.7708 0.2970
Li ×2 at 0.5000 0.5000 0.9365
Li ×2 at 0.0000 0.0000 0.5463
Li ×8 at 0.7530 0.2141 0.0447
Sn ×2 at 0.0000 0.0000 0.8002
P ×2 at 0.5000 0.5000 0.6815
P ×2 at 0.5000 0.0000 0.5014
S ×4 at 0.5000 0.1941 0.4107
S ×4 at 0.0000 0.6908 0.0938
S ×4 at 0.5000 0.3061 0.0896
S ×4 at 0.0000 0.7760 0.4077
S ×4 at 0.5000 0.6921 0.7724
S ×4 at 0.0000 0.2234 0.6932
Volume 481.0 Å³ per formula unit, formation energy -1.112 eV/atom

NpCrH8C2N4O8
Space group P2_1/c (No. 14), 96 atoms in the conventional cell
Cell: a = 7.118 Å, b = 12.687 Å, c = 12.904 Å, β = 120.14 °
Np ×4 at 0.4291 0.5762 0.2017
Cr ×4 at 0.8650 0.5106 0.1291
H ×4 at 0.6706 0.5634 0.5897
H ×4 at 0.6997 0.6962 0.6288
H ×4 at 0.3112 0.7792 0.3385
H ×4 at 0.4918 0.8212 0.4837
H ×4 at 0.7407 0.7788 0.3344
H ×4 at 0.0040 0.8119 0.4408
H ×4 at 0.1441 0.5527 0.5520
H ×4 at 0.2259 0.6831 0.5737
C ×4 at 0.4849 0.6621 0.4533
C ×4 at 0.9292 0.6545 0.4270
N ×4 at 0.6354 0.6398 0.5656
N ×4 at 0.4248 0.7621 0.4233
N ×4 at 0.8938 0.7555 0.3924
N ×4 at 0.1206 0.6275 0.5201
O ×4 at 0.4344 0.4374 0.2138
O ×4 at 0.4279 0.7161 0.1917
O ×4 at 0.9549 0.4318 0.2402
O ×4 at 0.2219 0.5629 0.9945
O ×4 at 0.6611 0.5824 0.1216
O ×4 at 0.0613 0.5897 0.1428
O ×4 at 0.7862 0.5842 0.3710
O ×4 at 0.4029 0.5884 0.3764
Volume 251.9 Å³ per formula unit, formation energy -1.115 eV/atom

RbK2DyCl6
Space group Fm-3m (No. 225), 40 atoms in the conventional cell
Cell: a = 11.257 Å
K ×8 at 0.7500 0.2500 0.2500
Rb ×4 at 0.5000 0.0000 0.0000
Dy ×4 at 0.5000 0.5000 0.0000
Cl ×24 at 0.2318 0.5000 0.5000
Volume 356.6 Å³ per formula unit, formation energy -2.331 eV/atom
Same arrangement of atoms: Na2LiCrF6, K2CuTmCl6, Sr2NiCeO6, Eu2YNbO6